Relaxed crystal structures (computed, ±0.05 eV per atom)

Pr2PdSb3
Space group P4/mmm (No. 123), 6 atoms in the conventional cell
Cell: a = 3.340 Å, c = 14.532 Å
Pr ×2 at 0.5000 0.5000 0.1342; neighbours 4 Pd at 3.06 Å, 4 Sb at 3.28 Å, 9 Pr at 3.34–4.72 Å
Sb ×1 at 0.0000 0.0000 0.5000; neighbours 2 Sb at 3.03 Å
Sb ×2 at 0.0000 0.0000 0.7088; neighbours 1 Sb at 3.03 Å, 4 Pr at 3.28 Å
Pd ×1 at 0.0000 0.0000 0.0000; neighbours 8 Pr at 3.06 Å, 4 Pd at 3.34 Å
Volume 162.2 Å³ per formula unit, formation energy -2.97 eV per formula unit

PrPdSb
Space group C2/m (No. 12), 12 atoms in the conventional cell
Cell: a = 16.491 Å, b = 3.974 Å, c = 4.427 Å, β = 91.87 °
Pr ×4 at 0.4029 0.0000 0.2413; neighbours 6 Pd at 3.06–3.15 Å, 5 Sb at 3.16–3.54 Å, 6 Pr at 3.88–4.43 Å
Sb ×4 at 0.7120 0.5000 0.2766; neighbours 1 Pd at 2.65 Å, 2 Sb at 3.04 Å, 5 Pr at 3.16–3.54 Å
Pd ×4 at 0.4489 0.5000 0.7452; neighbours 1 Sb at 2.65 Å, 2 Pd at 2.77–2.79 Å, 6 Pr at 3.06–3.15 Å
Volume 72.5 Å³ per formula unit, formation energy -2.56 eV per formula unit

PrPdSi
Space group P2_1/c (No. 14), 24 atoms in the conventional cell
Cell: a = 10.728 Å, b = 5.810 Å, c = 7.828 Å, β = 91.98 °
Pr ×4 at 0.1310 0.3707 0.8258; neighbours 5 Pd at 3.05–3.40 Å, 7 Si at 3.13–3.30 Å, 8 Pr at 3.90–4.26 Å
Pr ×4 at 0.3596 0.8628 0.9671; neighbours 7 Pd at 2.96–3.44 Å, 5 Si at 3.03–3.41 Å, 6 Pr at 3.43–4.13 Å
Si ×4 at 0.9226 0.3680 0.5353; neighbours 1 Si at 2.34 Å, 2 Pd at 2.44–2.48 Å, 6 Pr at 3.03–3.24 Å
Si ×4 at 0.3549 0.1448 0.6248; neighbours 4 Pd at 2.42–2.55 Å, 6 Pr at 3.12–3.41 Å
Pd ×4 at 0.4477 0.0975 0.3370; neighbours 3 Si at 2.42–2.55 Å, 6 Pr at 2.96–3.44 Å, 3 Pd at 2.98–3.41 Å
Pd ×4 at 0.8303 0.1099 0.3207; neighbours 3 Si at 2.44–2.53 Å, 6 Pr at 2.99–3.26 Å
Volume 61.0 Å³ per formula unit, formation energy -2.96 eV per formula unit

PrPd2Si2
Space group I4/mmm (No. 139), 10 atoms in the conventional cell
Cell: a = 4.187 Å, c = 9.924 Å
Pr ×2 at 0.5000 0.5000 0.5000; neighbours 10 Si at 3.19–3.77 Å, 8 Pd at 3.25 Å, 4 Pr at 4.19 Å
Si ×4 at 0.0000 0.0000 0.6196; neighbours 1 Si at 2.37 Å, 4 Pd at 2.46 Å, 5 Pr at 3.19–3.77 Å
Pd ×4 at 0.0000 0.5000 0.7500; neighbours 4 Si at 2.46 Å, 4 Pd at 2.96 Å, 4 Pr at 3.25 Å
Volume 87.0 Å³ per formula unit, formation energy -4.91 eV per formula unit

PrPdSn
Space group P-62m (No. 189), 9 atoms in the conventional cell
Cell: a = 7.528 Å, c = 4.104 Å
Pr ×3 at 0.0000 0.5871 0.0000; neighbours 5 Pd at 3.06–3.11 Å, 6 Sn at 3.26–3.40 Å, 6 Pr at 3.93–4.10 Å
Sn ×3 at 0.7491 0.7491 0.5000; neighbours 4 Pd at 2.79–2.87 Å, 6 Pr at 3.26–3.40 Å, 2 Sn at 3.27 Å
Pd ×2 at 0.6667 0.3333 0.5000; neighbours 3 Sn at 2.87 Å, 6 Pr at 3.06 Å
Pd ×1 at 0.0000 0.0000 0.0000; neighbours 6 Sn at 2.79 Å, 3 Pr at 3.11 Å
Volume 67.1 Å³ per formula unit, formation energy -3.17 eV per formula unit

Pr3Pd4Sn6
Space group Pnma (No. 62), 52 atoms in the conventional cell
Cell: a = 16.678 Å, b = 4.569 Å, c = 15.371 Å
Pr ×4 at 0.8829 0.2500 0.2533; neighbours 9 Sn at 3.32–3.69 Å, 7 Pd at 3.42–3.78 Å, 5 Pr at 4.10–4.80 Å
Pr ×4 at 0.1416 0.2500 0.1160; neighbours 7 Pd at 3.39–4.22 Å, 9 Sn at 3.40–3.62 Å, 5 Pr at 4.05–4.80 Å
Pr ×4 at 0.8511 0.2500 0.5177; neighbours 9 Sn at 3.23–3.63 Å, 6 Pd at 3.29–3.52 Å, 4 Pr at 4.05–4.57 Å
Sn ×4 at 0.9472 0.2500 0.0395; neighbours 4 Pd at 2.62–2.68 Å, 4 Sn at 3.13–3.21 Å, 4 Pr at 3.45–3.62 Å
Sn ×4 at 0.6723 0.2500 0.6085; neighbours 4 Pd at 2.67–2.69 Å, 4 Sn at 3.21–3.39 Å, 4 Pr at 3.29–3.49 Å
Sn ×4 at 0.7071 0.2500 0.8817; neighbours 3 Pd at 2.60–2.66 Å, 6 Pr at 3.24–3.40 Å
Sn ×4 at 0.9441 0.2500 0.7309; neighbours 3 Pd at 2.56–2.67 Å, 4 Sn at 3.28–3.32 Å, 5 Pr at 3.58–3.69 Å
Sn ×4 at 0.5254 0.2500 0.0818; neighbours 3 Pd at 2.61–2.81 Å, 3 Sn at 2.98–3.28 Å, 4 Pr at 3.23–3.47 Å
Sn ×4 at 0.6865 0.2500 0.1648; neighbours 3 Pd at 2.57–2.71 Å, 5 Sn at 2.98–3.39 Å, 4 Pr at 3.27–3.55 Å
Pd ×4 at 0.5482 0.2500 0.9007; neighbours 5 Sn at 2.61–2.81 Å, 5 Pr at 3.36–3.52 Å
Pd ×4 at 0.7841 0.2500 0.7350; neighbours 5 Sn at 2.57–2.69 Å, 5 Pr at 3.46–3.61 Å
Pd ×4 at 0.5119 0.2500 0.6194; neighbours 5 Sn at 2.56–2.68 Å, 5 Pr at 3.43–4.22 Å
Pd ×4 at 0.7902 0.2500 0.0288; neighbours 5 Sn at 2.62–2.71 Å, 5 Pr at 3.29–3.78 Å
Volume 292.8 Å³ per formula unit, formation energy -12.03 eV per formula unit

PrPdTl
Space group Amm2 (No. 38), 6 atoms in the conventional cell
Cell: a = 3.604 Å, b = 4.726 Å, c = 8.248 Å
Pr ×2 at 0.5000 0.0000 0.6650; neighbours 6 Pd at 3.27–3.30 Å, 6 Tl at 3.28 Å, 8 Pr at 3.60–4.75 Å
Tl ×2 at 0.0000 0.5000 0.8329; neighbours 3 Pd at 2.74 Å, 6 Pr at 3.28 Å, 2 Tl at 3.60 Å
Pd ×2 at 0.0000 0.5000 0.5008; neighbours 3 Tl at 2.74 Å, 6 Pr at 3.27–3.30 Å
Volume 70.2 Å³ per formula unit, formation energy -2.16 eV per formula unit

YbPrPd2
Space group Fm-3m (No. 225), 16 atoms in the conventional cell
Cell: a = 7.041 Å
Yb ×4 at 0.5000 0.0000 0.5000; neighbours 8 Pd at 3.05 Å, 6 Pr at 3.52 Å
Pr ×4 at 0.5000 0.0000 0.0000; neighbours 8 Pd at 3.05 Å, 6 Yb at 3.52 Å, 12 Pr at 4.98 Å
Pd ×8 at 0.7500 0.2500 0.7500; neighbours 4 Pr at 3.05 Å, 4 Yb at 3.05 Å
Volume 87.3 Å³ per formula unit, formation energy -3.16 eV per formula unit

Relaxed crystal structure

### PrPdZn
Space group P-62m (No. 189), 9 atoms in the conventional cell
Cell: a = 7.326 Å, c = 3.997 Å
Pr ×3 at 0.5886 0.0000 0.0000; neighbours 5 Pd at 2.98–3.01 Å, 6 Zn at 3.24–3.30 Å, 6 Pr at 3.83–4.00 Å
Zn ×3 at 0.7593 0.7593 0.5000; neighbours 4 Pd at 2.67–2.84 Å, 6 Pr at 3.24–3.30 Å
Pd ×1 at 0.0000 0.0000 0.0000; neighbours 6 Zn at 2.67 Å, 3 Pr at 3.01 Å
Pd ×2 at 0.3333 0.6667 0.5000; neighbours 3 Zn at 2.84 Å, 6 Pr at 2.98 Å
Volume 61.9 Å³ per formula unit, formation energy -2.18 eV per formula unit
Same arrangement of atoms: HoPdZn, LuPdZn, ErPdZn